## Crystal structures (calculated, ±0.03 eV per atom)

LiYbF2
Space group P1 (No. 1), 16 atoms in the conventional cell
Cell: a = 6.452 Å, b = 6.638 Å, c = 6.720 Å, α = 100.91 °, β = 103.19 °, γ = 103.39 °
Li ×1 at 0.6460 0.1889 0.8881; neighbours 3 F at 1.79–1.89 Å
Li ×1 at 0.9957 0.4623 0.7952; neighbours 3 F at 1.80–1.94 Å
Li ×1 at 0.8874 0.9269 0.1350; neighbours 2 F at 1.79–1.84 Å
Li ×1 at 0.3555 0.3801 0.1375; neighbours 3 F at 1.84–1.86 Å
Yb ×1 at 0.4871 0.6278 0.7175; neighbours 6 F at 2.30–2.70 Å
Yb ×1 at 0.0840 0.0053 0.6778; neighbours 4 F at 2.33–2.39 Å
Yb ×1 at 0.4499 0.9673 0.3236; neighbours 5 F at 2.29–2.47 Å
Yb ×1 at 0.9316 0.4739 0.3056; neighbours 5 F at 2.33–2.48 Å
F ×1 at 0.4386 0.9819 0.6788; neighbours 1 Li at 1.79 Å, 3 Yb at 2.33–2.50 Å
F ×1 at 0.1167 0.6523 0.6646; neighbours 1 Li at 1.80 Å, 3 Yb at 2.37–2.39 Å
F ×1 at 0.5687 0.2364 0.1438; neighbours 2 Li at 1.84–1.89 Å, 2 Yb at 2.37–2.42 Å
F ×1 at 0.2634 0.3708 0.8521; neighbours 2 Li at 1.86–1.94 Å, 2 Yb at 2.37–2.42 Å
F ×1 at 0.5853 0.8075 0.0679; neighbours 1 Li at 1.84 Å, 2 Yb at 2.29 Å
F ×1 at 0.7957 0.4823 0.9444; neighbours 2 Li at 1.82–1.88 Å, 2 Yb at 2.40–2.70 Å
F ×1 at 0.0604 0.8387 0.3281; neighbours 1 Li at 1.79 Å, 3 Yb at 2.33–2.47 Å
F ×1 at 0.3342 0.5977 0.3399; neighbours 1 Li at 1.84 Å, 3 Yb at 2.43–2.48 Å
Volume 65.9 Å³ per formula unit, formation energy -11.59 eV per formula unit

LiZnF6
Space group P1 (No. 1), 8 atoms in the conventional cell
Cell: a = 4.693 Å, b = 4.725 Å, c = 4.870 Å, α = 92.47 °, β = 114.96 °, γ = 103.07 °
Li ×1 at 0.1672 0.5446 0.5739; neighbours 5 F at 1.91–1.99 Å
Zn ×1 at 0.0286 0.9936 0.9950; neighbours 6 F at 1.97–2.08 Å
F ×1 at 0.9298 0.8462 0.5468; neighbours 1 Li at 1.97 Å, 1 Zn at 2.08 Å
F ×1 at 0.9534 0.3688 0.8211; neighbours 1 Li at 1.97 Å, 1 Zn at 2.04 Å
F ×1 at 0.5099 0.1414 0.0670; neighbours 1 Zn at 2.08 Å
F ×1 at 0.1736 0.6406 0.1822; neighbours 1 Li at 1.99 Å, 1 Zn at 2.05 Å
F ×1 at 0.5628 0.8102 0.8760; neighbours 1 Li at 1.91 Å, 1 Zn at 1.97 Å
F ×1 at 0.1746 0.1546 0.4379; neighbours 1 Li at 1.94 Å, 1 Zn at 2.02 Å
Volume 94.2 Å³ per formula unit, formation energy -11.16 eV per formula unit

Li3Zr4F19
Space group P-1 (No. 2), 52 atoms in the conventional cell
Cell: a = 5.392 Å, b = 10.755 Å, c = 12.661 Å, α = 107.37 °, β = 92.22 °, γ = 103.19 °
Li ×2 at 0.7141 0.7391 0.4865; neighbours 6 F at 1.92–2.23 Å
Li ×2 at 0.4031 0.4955 0.1992; neighbours 5 F at 1.88–2.16 Å
Li ×2 at 0.4757 0.1596 0.0569; neighbours 6 F at 1.89–2.27 Å
Zr ×2 at 0.8622 0.3832 0.3663; neighbours 7 F at 1.94–2.17 Å
Zr ×2 at 0.9000 0.0523 0.2090; neighbours 7 F at 1.93–2.13 Å
Zr ×2 at 0.9369 0.6620 0.0543; neighbours 7 F at 1.96–2.16 Å
Zr ×2 at 0.6664 0.1243 0.6295; neighbours 7 F at 1.93–2.16 Å
F ×2 at 0.8335 0.2483 0.7859; neighbours 2 Zr at 2.06–2.16 Å
F ×2 at 0.6325 0.4501 0.2879; neighbours 1 Li at 1.88 Å, 1 Zr at 1.94 Å
F ×2 at 0.3429 0.4152 0.8720; neighbours 1 Li at 1.90 Å, 1 Zr at 1.96 Å
F ×2 at 0.2960 0.3195 0.0638; neighbours 1 Zr at 2.00 Å, 2 Li at 2.08–2.14 Å
F ×2 at 0.3676 0.0682 0.4953; neighbours 2 Zr at 2.14–2.16 Å, 1 Li at 2.16 Å
F ×2 at 0.5015 0.2747 0.6523; neighbours 1 Zr at 1.97 Å, 1 Li at 2.02 Å
F ×2 at 0.8676 0.5698 0.4874; neighbours 2 Zr at 2.12–2.17 Å, 1 Li at 2.17 Å
F ×2 at 0.6692 0.0049 0.0709; neighbours 1 Zr at 1.97 Å, 2 Li at 1.98–2.20 Å
F ×2 at 0.9611 0.7819 0.6448; neighbours 2 Zr at 2.12–2.17 Å, 1 Li at 2.23 Å
F ×2 at 0.2457 0.7493 0.9997; neighbours 1 Li at 1.89 Å, 1 Zr at 1.97 Å
F ×2 at 0.1461 0.4590 0.2940; neighbours 1 Li at 1.92 Å, 1 Zr at 1.96 Å
F ×2 at 0.8748 0.4817 0.9171; neighbours 2 Zr at 2.13 Å, 1 Li at 2.16 Å
F ×2 at 0.4138 0.7025 0.5596; neighbours 1 Li at 1.92 Å, 1 Zr at 1.99 Å
F ×2 at 0.6054 0.9839 0.2964; neighbours 2 Zr at 2.09 Å
F ×2 at 0.7336 0.2168 0.2188; neighbours 2 Zr at 2.12 Å, 1 Li at 2.27 Å
F ×2 at 0.1099 0.9839 0.3119; neighbours 2 Zr at 2.09–2.11 Å
F ×2 at 0.2087 0.1070 0.1452; neighbours 1 Zr at 1.93 Å, 1 Li at 1.94 Å
F ×2 at 0.9557 0.1935 0.5599; neighbours 1 Zr at 1.93 Å, 1 Li at 1.95 Å
F ×2 at 0.1367 0.1511 0.8720; neighbours 2 Zr at 2.08 Å
Volume 338.9 Å³ per formula unit, formation energy -98.61 eV per formula unit

Li2ZrF6
Space group P-31m (No. 162), 9 atoms in the conventional cell
Cell: a = 4.927 Å, c = 4.623 Å
Li ×2 at 0.6667 0.3333 0.5000; neighbours 6 F at 2.00 Å
Zr ×1 at 0.0000 0.0000 0.0000; neighbours 6 F at 2.01 Å
F ×6 at 0.0000 0.3301 0.2569; neighbours 2 Li at 2.00 Å, 1 Zr at 2.01 Å
Volume 97.2 Å³ per formula unit, formation energy -32.99 eV per formula unit


### LuF3
Space group P-3c1 (No. 165), 24 atoms in the conventional cell
Cell: a = 6.631 Å, c = 6.803 Å
Lu ×6 at 0.3469 0.0000 0.7500; neighbours 11 F at 2.21–2.88 Å
F ×2 at 0.0000 0.0000 0.7500; neighbours 3 Lu at 2.30 Å
F ×4 at 0.3333 0.6667 0.6824; neighbours 3 Lu at 2.21 Å
F ×12 at 0.3756 0.3057 0.5783; neighbours 4 Lu at 2.26–2.88 Å
Volume 43.2 Å³ per formula unit, formation energy −17.45 eV per formula unit
Same arrangement of atoms: DyF3, YH3, NdF3, PrF3

### LuF3
Space group P-3m1 (No. 164), 4 atoms in the conventional cell
Cell: a = 3.849 Å, c = 4.253 Å
Lu ×1 at 0.0000 0.0000 0.5000; neighbours 8 F at 2.13–2.27 Å
F ×2 at 0.3333 0.6667 0.6089; neighbours 3 Lu at 2.27 Å
F ×1 at 0.0000 0.0000 0.0000; neighbours 2 Lu at 2.13 Å
Volume 54.6 Å³ per formula unit, formation energy −17.36 eV per formula unit

### LuSeO3F
Space group P-1 (No. 2), 12 atoms in the conventional cell
Cell: a = 4.260 Å, b = 6.406 Å, c = 6.796 Å, α = 92.75 °, β = 95.78 °, γ = 96.89 °
Lu ×2 at 0.4582 0.3662 0.2415; neighbours 2 F at 2.14 Å, 5 O at 2.22–2.36 Å
Se ×2 at 0.6772 0.8601 0.2823; neighbours 3 O at 1.66–1.72 Å
O ×2 at 0.6247 0.6762 0.0872; neighbours 1 Se at 1.71 Å, 2 Lu at 2.22–2.36 Å
O ×2 at 0.3986 0.0145 0.2262; neighbours 1 Se at 1.66 Å, 1 Lu at 2.23 Å
O ×2 at 0.4968 0.6826 0.4297; neighbours 1 Se at 1.72 Å, 2 Lu at 2.26–2.32 Å
F ×2 at 0.9573 0.3408 0.2580; neighbours 2 Lu at 2.14 Å
Volume 91.4 Å³ per formula unit, formation energy −15.78 eV per formula unit